## Relaxed crystal structure (calculated, ±0.03 eV/atom)

### DyB3O6
Space group Pnma (No. 62), 160 atoms in the conventional cell
Cell: a = 15.864 Å, b = 7.376 Å, c = 12.200 Å
Dy ×4 at 0.3723 0.7500 0.7688; neighbours 11 O at 2.28–3.21 Å
Dy ×4 at 0.0479 0.7500 0.4112; neighbours 10 O at 2.32–3.00 Å
Dy ×4 at 0.1716 0.7500 0.0666; neighbours 9 O at 2.26–2.98 Å
Dy ×4 at 0.3792 0.7500 0.4922; neighbours 8 O at 2.25–2.82 Å
B ×8 at 0.7176 0.5705 0.8141; neighbours 4 O at 1.43–1.52 Å
B ×8 at 0.9689 0.0605 0.8216; neighbours 4 O at 1.44–1.51 Å
B ×8 at 0.6530 0.0773 0.9825; neighbours 4 O at 1.46 Å
B ×8 at 0.5575 0.5738 0.8456; neighbours 4 O at 1.45–1.50 Å
B ×8 at 0.6101 0.5769 0.6438; neighbours 4 O at 1.45–1.52 Å
B ×8 at 0.7422 0.5688 0.1285; neighbours 4 O at 1.44–1.51 Å
O ×8 at 0.5489 0.4350 0.6233; neighbours 2 B at 1.44 Å, 1 Dy at 2.27 Å
O ×8 at 0.9787 0.5236 0.7095; neighbours 2 B at 1.47–1.51 Å, 2 Dy at 2.39–2.53 Å
O ×8 at 0.9040 0.5394 0.8778; neighbours 1 B at 1.44 Å, 3 Dy at 2.25–2.54 Å
O ×4 at 0.7455 0.7500 0.8557; neighbours 2 B at 1.49 Å, 2 Dy at 2.52–2.82 Å
O ×4 at 0.5489 0.7500 0.8979; neighbours 2 B at 1.45 Å, 2 Dy at 2.33–3.21 Å
O ×4 at 0.5780 0.7500 0.6062; neighbours 2 B at 1.45 Å, 1 Dy at 2.58 Å
O ×4 at 0.7756 0.7500 0.1391; neighbours 2 B at 1.44 Å, 1 Dy at 2.29 Å
O ×4 at 0.8405 0.7500 0.5404; neighbours 2 B at 1.46 Å, 2 Dy at 2.38–2.98 Å
O ×4 at 0.5643 0.7500 0.3014; neighbours 2 B at 1.51 Å, 2 Dy at 2.34–2.61 Å
O ×8 at 0.6294 0.5744 0.7654; neighbours 3 B at 1.50–1.52 Å
O ×8 at 0.6854 0.5341 0.5776; neighbours 2 B at 1.48–1.51 Å, 2 Dy at 2.38–2.48 Å
O ×8 at 0.7769 0.5197 0.7305; neighbours 2 B at 1.44 Å, 1 Dy at 2.28 Å
O ×8 at 0.7182 0.0641 0.8990; neighbours 2 B at 1.43–1.46 Å, 1 Dy at 2.26 Å
O ×8 at 0.3356 0.0651 0.9354; neighbours 2 B at 1.46 Å, 2 Dy at 2.32–3.14 Å
O ×8 at 0.9301 0.5587 0.4316; neighbours 2 B at 1.45–1.46 Å, 2 Dy at 2.36–3.00 Å
Volume 89.2 Å³ per formula unit, formation energy -3.119 eV/atom

---

## Relaxed crystal structures (±0.05 eV per atom)

### NaEuTi4O12
Space group Amm2 (No. 38), 36 atoms in the conventional cell
Cell: a = 7.843 Å, b = 7.810 Å, c = 7.295 Å
Na ×2 at 0.0000 0.5000 0.5313; neighbours 8 O at 2.30–3.04 Å
Eu ×2 at 0.5000 0.5000 0.9565; neighbours 10 O at 2.36–2.72 Å
Ti ×8 at 0.7709 0.7274 0.2476; neighbours 6 O at 1.83–2.17 Å
O ×8 at 0.7205 0.7024 0.9968; neighbours 2 Ti at 1.88–1.94 Å, 1 Eu at 2.36 Å
O ×4 at 0.7206 0.5000 0.7201; neighbours 2 Ti at 2.17 Å, 1 Eu at 2.44 Å, 1 Na at 2.59 Å
O ×4 at 0.7873 0.5000 0.3040; neighbours 2 Ti at 1.83 Å, 1 Na at 2.35 Å
O ×4 at 0.5000 0.7194 0.2458; neighbours 2 Ti at 2.13 Å, 2 Eu at 2.68–2.72 Å
O ×4 at 0.0000 0.2772 0.7381; neighbours 2 Ti at 1.84 Å, 2 Na at 2.30–3.04 Å
Volume 223.4 Å³ per formula unit, formation energy -45.95 eV per formula unit

### MoPd
Space group P-6m2 (No. 187), 2 atoms in the conventional cell
Cell: a = 2.758 Å, c = 4.501 Å
Mo ×1 at 0.0000 0.0000 0.0000; neighbours 6 Pd at 2.76 Å, 6 Mo at 2.76 Å
Pd ×1 at 0.6667 0.3333 0.5000; neighbours 6 Mo at 2.76 Å, 6 Pd at 2.76 Å
Volume 29.6 Å³ per formula unit, formation energy 0.08 eV per formula unit
Same arrangement of atoms: ReFe, OsZn, OsIr, RhAg